## Polymorphs of MgGa2 (computed, machine-learned potential, ±7 meV/atom)

1) Pbam, 56.0 Å³ per formula unit, relative energy 0 meV/atom
   Mg: 10 Ga at 2.79–3.15 Å, 3 Mg at 3.39–3.45 Å
   Mg: 9 Ga at 2.82–3.17 Å, 4 Mg at 3.39–3.52 Å
   Ga: 5 Ga at 2.62–3.03 Å, 4 Mg at 2.98–3.05 Å
   Ga: 5 Ga at 2.59–3.03 Å, 6 Mg at 3.08–3.17 Å
   Ga: 5 Ga at 2.54–2.69 Å, 3 Mg at 2.79–2.87 Å
   Ga: 3 Ga at 2.59–2.63 Å, 6 Mg at 2.81–2.88 Å
2) R32, 56.1 Å³ per formula unit, relative energy 86 meV/atom
   Mg: 9 Ga at 2.92–3.02 Å, 3 Mg at 3.03 Å
   Ga: 4 Mg at 2.92–2.95 Å, 8 Ga at 2.94–3.03 Å
   Ga: 6 Ga at 2.94 Å, 6 Mg at 3.02 Å
3) P-3m1, 58.2 Å³ per formula unit, relative energy 156 meV/atom
   Mg: 3 Ga at 2.93 Å, 9 Mg at 3.12–3.16 Å
   Ga: 3 Ga at 2.83 Å, 3 Mg at 2.93 Å
   Ga: 6 Ga at 2.83–2.86 Å

## Polymorphs of MgGa2Nb2O8

1) Cm, 158.6 Å³ per formula unit, relative energy 0 meV/atom
   Mg: 5 O at 1.97–2.00 Å
   Nb: 6 O at 1.93–2.31 Å, 1 Nb at 2.64 Å
   Ga: 4 to 6 O at 1.81–2.33 Å
   O: 0 to 2 Mg at 1.97–2.00 Å, 0 to 3 Ga at 1.81–2.33 Å, 1 to 2 Nb at 1.93–2.31 Å

2) C2/m, 147.7 Å³ per formula unit, relative energy 107 meV/atom
   Mg: 4 O at 2.20 Å
   Nb: 6 O at 1.96–2.19 Å
   Ga: 6 O at 1.89–2.19 Å
   O: 1 to 3 Ga at 1.89–2.19 Å, 1 to 2 Nb at 1.96–2.19 Å, 0 to 2 Mg at 2.20 Å

## Polymorphs of MgGa3

A) Imm2, 73.8 Å³ per formula unit, energy above the lowest 38 meV/atom
   Mg: 10 Ga at 2.90–2.98 Å, 2 Mg at 3.15 Å
   Ga: 4 Mg at 2.90 Å, 6 Ga at 2.93–2.96 Å
   Ga: 7 Ga at 2.90–2.96 Å, 3 Mg at 2.92–2.98 Å
B) Pm-3m, 72.1 Å³ per formula unit, energy above the lowest 0 meV/atom
   Mg: 12 Ga at 2.94 Å
   Ga: 4 Mg at 2.94 Å, 8 Ga at 2.94 Å
C) P6_3/mmc, 72.8 Å³ per formula unit, energy above the lowest 22 meV/atom
   Mg: 12 Ga at 2.93–2.99 Å
   Ga: 8 Ga at 2.88–2.98 Å, 4 Mg at 2.93–2.99 Å
D) Fm-3m, 75.1 Å³ per formula unit, energy above the lowest 84 meV/atom
   Mg: 8 Ga at 2.90 Å
   Ga: 8 Ga at 2.90 Å
   Ga: 4 Ga at 2.90 Å, 4 Mg at 2.90 Å